## Crystal structure (calculated, machine-learned potential, ±0.7 kcal/mol per atom)

### Ba2CdS3
Space group Pnma (No. 62), 24 atoms in the conventional cell
Cell: a = 8.883 Å, b = 4.321 Å, c = 17.149 Å
Ba ×4 at 0.2641 0.2500 0.4579; neighbours 7 S at 3.10–3.43 Å
Ba ×4 at 0.9217 0.2500 0.7851; neighbours 7 S at 3.19–3.29 Å
Cd ×4 at 0.6217 0.7500 0.8690; neighbours 4 S at 2.51–2.55 Å
S ×4 at 0.4843 0.2500 0.9043; neighbours 2 Cd at 2.55 Å, 4 Ba at 3.22–3.43 Å
S ×4 at 0.6192 0.2500 0.4277; neighbours 1 Cd at 2.51 Å, 5 Ba at 3.10–3.28 Å
S ×4 at 0.6846 0.7500 0.7248; neighbours 1 Cd at 2.53 Å, 5 Ba at 3.17–3.19 Å
Volume 164.6 Å³ per formula unit, formation energy -267 kcal/mol